Relaxed crystal structures (calculated, machine-learned potential, ±3 kJ/mol per atom)

Al2O3
Space group P2_1/c (No. 14), 20 atoms in the conventional cell
Cell: a = 3.147 Å, b = 11.997 Å, c = 5.189 Å, β = 105.56 °
Al ×4 at 0.0795 0.8339 0.1570; neighbours 5 O at 1.80–2.05 Å
Al ×4 at 0.3190 0.5668 0.1774; neighbours 5 O at 1.80–1.97 Å
O ×4 at 0.5174 0.8735 0.0052; neighbours 3 Al at 1.80–1.82 Å
O ×4 at 0.0939 0.6942 0.0043; neighbours 3 Al at 1.82–1.86 Å
O ×4 at 0.1727 0.9922 0.3094; neighbours 4 Al at 1.81–2.05 Å
Volume 47.2 Å³ per formula unit, formation energy -1636 kJ/mol

---

Al2O3
Space group P-1 (No. 2), 10 atoms in the conventional cell
Cell: a = 2.850 Å, b = 5.400 Å, c = 6.058 Å, α = 105.36 °, β = 90.33 °, γ = 103.14 °
Al ×2 at 0.3482 0.2001 0.6684; neighbours 6 O at 1.79–2.03 Å
Al ×2 at 0.0869 0.7590 0.8209; neighbours 5 O at 1.76–2.12 Å
O ×2 at 0.1653 0.8177 0.5358; neighbours 4 Al at 1.84–1.95 Å
O ×2 at 0.5014 0.5510 0.7876; neighbours 3 Al at 1.76–1.79 Å
O ×2 at 0.1758 0.8950 0.1369; neighbours 4 Al at 1.85–2.12 Å
Volume 43.7 Å³ per formula unit, formation energy -1657 kJ/mol

---

AlO3
Space group P-1 (No. 2), 8 atoms in the conventional cell
Cell: a = 4.452 Å, b = 5.685 Å, c = 5.691 Å, α = 119.96 °, β = 93.46 °, γ = 108.59 °
Al ×2 at 0.0004 0.3340 0.6671; neighbours 6 O at 1.83 Å
O ×2 at 0.1809 0.6209 0.0416; neighbours 2 Al at 1.83 Å
O ×2 at 0.1816 0.5122 0.4877; neighbours 2 Al at 1.83 Å
O ×2 at 0.1807 0.0660 0.5964; neighbours 2 Al at 1.83 Å
Volume 57.0 Å³ per formula unit, formation energy -606 kJ/mol

---

Al2O3
Space group P1 (No. 1), 100 atoms in the conventional cell
Cell: a = 9.943 Å, b = 10.331 Å, c = 10.794 Å, α = 86.52 °, β = 77.26 °, γ = 87.14 °
Al: neighbours 3 to 6 O at 1.67–2.27 Å
O: neighbours 2 to 4 Al at 1.67–2.27 Å
Volume 53.9 Å³ per formula unit, formation energy -1572 kJ/mol

---

Al2O3
Space group P1 (No. 1), 100 atoms in the conventional cell
Cell: a = 9.680 Å, b = 10.228 Å, c = 10.799 Å, α = 85.65 °, β = 86.87 °, γ = 87.80 °
Al: neighbours 4 to 6 O at 1.67–2.20 Å
O: neighbours 2 to 4 Al at 1.67–2.20 Å
Volume 53.2 Å³ per formula unit, formation energy -1569 kJ/mol

---

Al2O3
Space group C2/m (No. 12), 20 atoms in the conventional cell
Cell: a = 9.709 Å, b = 3.254 Å, c = 7.104 Å, β = 104.41 °
Al ×4 at 0.6148 0.0000 0.9300; neighbours 5 O at 1.78–2.15 Å
Al ×4 at 0.7624 0.5000 0.6572; neighbours 5 O at 1.77–1.95 Å
O ×4 at 0.9267 0.5000 0.8337; neighbours 3 Al at 1.77–1.82 Å
O ×4 at 0.8241 0.0000 0.1232; neighbours 4 Al at 1.80–2.15 Å
O ×4 at 0.6925 0.0000 0.5879; neighbours 3 Al at 1.78–1.90 Å
Volume 54.3 Å³ per formula unit, formation energy -1636 kJ/mol